## Crystal structures of Na3CrF6 (calculated, ±1.5 kcal/mol)

1) Fm-3m, 129.9 Å³ per formula unit, energy above the lowest 21.6 kcal/mol; a = 8.040 Å
   Na (0.750, 0.250, 0.250): 12 F at 2.85 Å
   Na (0.000, 0.500, 0.500): 6 F at 2.13 Å
   Cr (0.000, 0.000, 0.500): 6 F at 1.89 Å
   F (0.000, 0.000, 0.735): 1 Cr at 1.89 Å, 5 Na at 2.13–2.85 Å
2) P2_1/c, 120.4 Å³ per formula unit, energy above the lowest 0.0 kcal/mol; a = 5.420 Å, b = 5.672 Å, c = 9.478 Å, β = 124.2 °
   Na (0.225, 0.560, 0.244): 8 F at 2.27–2.93 Å
   Na (0.000, 0.500, 0.500): 6 F at 2.20–2.27 Å
   Cr (0.500, 0.500, 0.000): 6 F at 1.90 Å
   F (0.259, 0.222, 0.927): 1 Cr at 1.91 Å, 4 Na at 2.27–2.93 Å
   F (0.838, 0.322, 0.053): 1 Cr at 1.90 Å, 4 Na at 2.20–2.72 Å
   F (0.606, 0.057, 0.726): 1 Cr at 1.91 Å, 3 Na at 2.27–2.31 Å